Y–Se compounds (calculated, from a machine-learned potential, ±3 kJ/mol per atom of the compound)

compound  Se per Y  formation energy per Y (kJ/mol)  formation energy per Se (kJ/mol)
YSe       1.00      -393                             -393
Y3Se4     1.33      -481                             -360
Y2Se3     1.50      -530                             -353
YSe2      2.00      -532                             -266

3 YSe + Se → Y3Se4: -263 ± 30 kJ/mol, or -263 per Se
2 Y3Se4 + Se -> 3 Y2Se3: -295 ± 60 kJ/mol, or -295 per Se
Y2Se3 + Se → 2 YSe2: -4 ± 20 kJ/mol, or -4 per Se

---

Solid-state reactions, energies at 0 K

Y2Se3 + 2 LaN ⟶ 2 YN + La2Se3   −251 ± 30 kJ/mol
3 BeBr2 + 2 GaI3 ⟶ 3 BeI2 + 2 GaBr3   136 ± 12 kJ/mol
Li2Te + Na2S ⟶ Li2S + Na2Te   −49 ± 17 kJ/mol
3 CdS + Sc2Te3 ⟶ 3 CdTe + Sc2S3   −222 ± 30 kJ/mol

---

Crystal structure (±0.7 kcal/mol per atom)

YSeF
Space group P2_1/m (No. 11), 24 atoms in the conventional cell
Cell: a = 9.952 Å, b = 4.056 Å, c = 12.928 Å, β = 104.84 °
Y ×2 at 0.4543 0.7500 0.6271; neighbours 6 Se at 2.82–2.84 Å
Y ×2 at 0.9596 0.7500 0.6199; neighbours 6 F at 2.27–2.40 Å, 2 Se at 2.82–2.84 Å
Y ×2 at 0.1189 0.7500 0.1393; neighbours 3 F at 2.26 Å, 4 Se at 2.83–2.92 Å
Y ×2 at 0.6238 0.7500 0.1138; neighbours 3 F at 2.26–2.32 Å, 4 Se at 2.81–2.89 Å
Se ×2 at 0.2419 0.7500 0.7355; neighbours 4 Y at 2.82–2.89 Å
Se ×2 at 0.6703 0.7500 0.5194; neighbours 4 Y at 2.83 Å
Se ×2 at 0.4144 0.7500 0.2290; neighbours 4 Y at 2.83–2.87 Å
Se ×2 at 0.8417 0.7500 0.0124; neighbours 4 Y at 2.81–2.92 Å
F ×2 at 0.8873 0.7500 0.7837; neighbours 3 Y at 2.27–2.40 Å
F ×2 at 0.4480 0.7500 0.9567; neighbours 3 Y at 2.26–2.32 Å
F ×2 at 0.0476 0.7500 0.2920; neighbours 3 Y at 2.26–2.34 Å
F ×2 at 0.0468 0.7500 0.4743; neighbours 3 Y at 2.27–2.36 Å
Volume 63.1 Å³ per formula unit, formation energy -221 kcal/mol

---

LiYSe2 polymorphs (±3 kJ/mol)

A) R-3m, 90.0 Å³ per formula unit, energy above the lowest 0.0 kJ/mol
   Li: 6 Se at 2.81 Å
   Y: 6 Se at 2.84 Å
   Se: 3 Li at 2.81 Å, 3 Y at 2.84 Å
B) P4/mmm, 90.1 Å³ per formula unit, energy above the lowest 34.7 kJ/mol
   Li: 6 Se at 2.75–2.86 Å
   Y: 6 Se at 2.75–2.86 Å
   Se: 2 Li at 2.75 Å, 4 Y at 2.86 Å
   Se: 2 Y at 2.75 Å, 4 Li at 2.86 Å
C) I4_1/amd, 90.8 Å³ per formula unit, energy above the lowest 7.6 kJ/mol
   Li: 6 Se at 2.82–2.89 Å
   Y: 6 Se at 2.82 Å
   Se: 3 Li at 2.82–2.89 Å, 3 Y at 2.82 Å

---

Lowest-energy products of mixtures of solids, 0 K

Y2Se3 + Cr: no products of lower energy found

RuF3 + NbF5: no products of lower energy found

PCl5 + 5 Ag -> P + 5 AgCl
Formation energies (kcal/mol): PCl5 -104.5; Ag 0.0; P 0.0; AgCl -30.5.
ΔE = 1×(0.0) + 5×(-30.5) − 1×(-104.5) − 5×(0.0) ≈ -48 ± 5 kcal/mol

Ir2S3 + MnS: no products of lower energy found

---

Solid-state reactions, energies at 0 K

Y2Se3 + 2 GdBr3 → 2 YBr3 + Gd2Se3   -0.32 ± 0.4 eV
2 CaI2 + ZrS2 → 2 CaS + ZrI4   1.35 ± 0.2 eV
Rb2S + BeTe → Rb2Te + BeS   -1.44 ± 0.15 eV